Crystal structures (computed, ±0.03 eV per atom)

### Bi2Os2O7
Space group Fd-3m (No. 227), 88 atoms in the conventional cell, origin choice 2
Cell: a = 10.328 Å
Bi ×16 at 0.2500 0.0000 0.2500; neighbours 8 O at 2.24–2.55 Å
Os ×16 at 0.2500 0.7500 0.0000; neighbours 6 O at 2.00 Å
O ×48 at 0.0779 0.8750 0.3750; neighbours 2 Os at 2.00 Å, 2 Bi at 2.55 Å
O ×8 at 0.1250 0.1250 0.1250; neighbours 4 Bi at 2.24 Å
Volume 137.7 Å³ per formula unit, formation energy -11.65 eV per formula unit

### BiP2O7
Space group C2/c (No. 15), 80 atoms in the conventional cell
Cell: a = 10.179 Å, b = 8.467 Å, c = 13.600 Å, β = 111.61 °
Bi ×8 at 0.8675 0.2496 0.3613; neighbours 6 O at 2.16–2.23 Å
P ×8 at 0.6721 0.5660 0.3709; neighbours 4 O at 1.52–1.60 Å
P ×8 at 0.8735 0.5400 0.0757; neighbours 4 O at 1.51–1.60 Å
O ×8 at 0.7743 0.5612 0.1355; neighbours 1 P at 1.52 Å, 1 Bi at 2.16 Å
O ×8 at 0.0080 0.4594 0.1457; neighbours 1 P at 1.51 Å, 1 Bi at 2.20 Å
O ×8 at 0.8136 0.2097 0.1910; neighbours 1 P at 1.52 Å, 1 Bi at 2.20 Å
O ×8 at 0.6989 0.0826 0.0187; neighbours 2 P at 1.60 Å
O ×8 at 0.0354 0.0678 0.3927; neighbours 1 P at 1.53 Å, 1 Bi at 2.22 Å
O ×8 at 0.0976 0.3073 0.9713; neighbours 1 P at 1.52 Å, 1 Bi at 2.23 Å
O ×8 at 0.8149 0.9079 0.1776; neighbours 1 P at 1.52 Å, 1 Bi at 2.19 Å
Volume 136.2 Å³ per formula unit, formation energy -19.34 eV per formula unit

### Bi2PO6
Space group P-1 (No. 2), 36 atoms in the conventional cell
Cell: a = 6.936 Å, b = 7.540 Å, c = 9.752 Å, α = 92.84 °, β = 105.43 °, γ = 92.94 °
Bi ×2 at 0.2790 0.8760 0.0013; neighbours 5 O at 2.11–2.64 Å
Bi ×2 at 0.7532 0.3227 0.5217; neighbours 5 O at 2.08–2.82 Å
Bi ×2 at 0.3553 0.3501 0.1567; neighbours 5 O at 2.12–2.65 Å
Bi ×2 at 0.6439 0.8489 0.3468; neighbours 6 O at 2.02–2.21 Å
P ×2 at 0.0823 0.0407 0.3094; neighbours 4 O at 1.53–1.54 Å
P ×2 at 0.8805 0.5551 0.1804; neighbours 4 O at 1.53–1.55 Å
O ×2 at 0.4707 0.1158 0.0887; neighbours 3 Bi at 2.12–2.18 Å
O ×2 at 0.5225 0.6442 0.4364; neighbours 2 Bi at 2.06–2.08 Å
O ×2 at 0.4729 0.7371 0.1579; neighbours 2 Bi at 2.02–2.11 Å
O ×2 at 0.5718 0.0977 0.3915; neighbours 2 Bi at 2.02–2.19 Å
O ×2 at 0.1420 0.1435 0.1944; neighbours 1 P at 1.53 Å, 1 Bi at 2.20 Å
O ×2 at 0.8435 0.6504 0.3152; neighbours 1 P at 1.55 Å, 2 Bi at 2.16–2.82 Å
O ×2 at 0.1152 0.1456 0.4537; neighbours 1 P at 1.54 Å, 1 Bi at 2.20 Å
O ×2 at 0.8600 0.6734 0.0521; neighbours 1 P at 1.55 Å, 1 Bi at 2.17 Å
O ×2 at 0.1975 0.8712 0.3221; neighbours 1 P at 1.54 Å, 1 Bi at 2.14 Å
O ×2 at 0.7273 0.3955 0.1338; neighbours 1 P at 1.53 Å, 2 Bi at 2.37–2.65 Å
O ×2 at 0.8543 0.9963 0.2509; neighbours 1 P at 1.54 Å, 2 Bi at 2.21–2.64 Å
O ×2 at 0.0977 0.5066 0.2352; neighbours 1 P at 1.53 Å, 2 Bi at 2.45–2.57 Å
Volume 122.5 Å³ per formula unit, formation energy -14.94 eV per formula unit